## Lowest-energy products of mixtures of solids, 0 K (calculated, machine-learned potential)

Hg2F2 + PbF2: no products of lower energy found

LuI3 + Pt: no products of lower energy found